## Ca2Co3O8 polymorphs (computed, ±7 meV/atom)

a) P6_3mc, 150.3 Å³ per formula unit, energy above the lowest 105 meV/atom
   Ca: 6 O at 2.30–2.35 Å
   Ca: 4 O at 2.12–2.21 Å
   Co: 6 O at 1.84–1.95 Å
   O: 2 Co at 1.84 Å, 1 Ca at 2.30 Å
   O: 2 Co at 1.88 Å, 2 Ca at 2.12–2.35 Å
   O: 3 Co at 1.93 Å
   O: 3 Co at 1.95 Å, 1 Ca at 2.21 Å

b) P-1, 143.8 Å³ per formula unit, energy above the lowest 0 meV/atom
   Ca: 6 O at 2.25–2.40 Å
   Co: 6 O at 1.84–1.90 Å
   Co: 6 O at 1.79–1.95 Å
   O: 2 Co at 1.79–1.87 Å, 1 Ca at 2.27 Å
   O: 3 Co at 1.90–1.95 Å, 1 Ca at 2.32 Å
   O: 2 Co at 1.84–1.89 Å, 2 Ca at 2.26–2.40 Å
   O: 2 Co at 1.83–1.87 Å, 2 Ca at 2.25–2.40 Å

* * *

## Ca2CoSi2O7 polymorphs (±8 kJ/mol)

A) P2_12_12, 152.9 Å³ per formula unit, energy above the lowest 0.0 kJ/mol; a = 23.401 Å, b = 23.455 Å, c = 5.013 Å
   Ca: 7 to 8 O at 2.29–3.14 Å
   Co: 4 O at 1.94–1.96 Å
   Si: 4 O at 1.59–1.67 Å
   O: 1 to 2 Si at 1.59–1.67 Å, 1 to 3 Ca at 2.29–3.14 Å, 0 to 1 Co at 1.94–1.96 Å
B) P-42_1m, 152.0 Å³ per formula unit, energy above the lowest 5.9 kJ/mol; a = 7.809 Å, c = 4.986 Å
   Ca: 8 O at 2.39–2.72 Å
   Co: 4 O at 1.94 Å
   Si: 4 O at 1.59–1.66 Å
   O: 1 to 2 Si at 1.59–1.66 Å, 2 to 3 Ca at 2.39–2.72 Å, 0 to 1 Co at 1.94 Å

* * *

## Crystal structure (±0.03 eV per atom)

### Ca7MgCo7CuO20
Space group P1 (No. 1), 144 atoms in the conventional cell
Cell: a = 10.469 Å, b = 10.817 Å, c = 16.388 Å, α = 108.87 °, β = 107.73 °, γ = 90.91 °
Ca: neighbours 8 to 9 O at 2.21–3.15 Å
Mg: neighbours 6 O at 2.04–2.45 Å
Co: neighbours 4 to 6 O at 1.79–2.24 Å
Cu: neighbours 4 O at 1.88–2.20 Å
O: neighbours 0 to 2 Co at 1.79–2.24 Å, 1 to 4 Ca at 2.21–3.15 Å, 0 to 2 Mg at 2.04–2.45 Å, 0 to 2 Cu at 1.88–2.20 Å
Volume 414.8 Å³ per formula unit, formation energy -73.86 eV per formula unit

* * *

## CaMg6CoO8 polymorphs (±2 kcal/mol)

1) P4/mmm, 158.0 Å³ per formula unit, relative energy 0.0 kcal/mol; a = 4.304 Å, c = 8.527 Å
   Ca: 6 O at 2.15–2.26 Å
   Mg: 6 O at 2.01–2.18 Å
   Co: 6 O at 2.15 Å
   O: 2 to 6 Mg at 2.01–2.18 Å, 0 to 2 Ca at 2.15–2.26 Å, 0 to 2 Co at 2.15 Å

2) P4/mmm, 158.6 Å³ per formula unit, relative energy 2.6 kcal/mol; a = 4.316 Å, c = 8.512 Å
   Ca: 6 O at 2.16–2.24 Å
   Mg: 6 O at 2.07–2.19 Å
   Co: 6 O at 2.02–2.16 Å
   O: 0 to 2 Co at 2.02–2.16 Å, 4 to 6 Mg at 2.07–2.19 Å, 0 to 2 Ca at 2.16–2.24 Å